## Crystal structure (computed, machine-learned potential, ±3 kJ/mol per atom)

### LiCoPO4
Space group P1 (No. 1), 42 atoms in the conventional cell
Cell: a = 7.318 Å, b = 8.252 Å, c = 8.289 Å, α = 60.49 °, β = 86.76 °, γ = 85.20 °
Li ×1 at 0.3793 0.6639 0.3162; neighbours 4 O at 1.90–2.00 Å
Li ×1 at 0.4242 0.0153 0.6609; neighbours 4 O at 1.90–2.08 Å
Li ×1 at 0.4331 0.3078 0.0166; neighbours 4 O at 1.92–2.06 Å
Li ×1 at 0.9068 0.6773 0.9951; neighbours 4 O at 1.86–1.97 Å
Li ×1 at 0.9017 0.9899 0.3389; neighbours 4 O at 1.88–1.97 Å
Li ×1 at 0.9210 0.3304 0.6896; neighbours 4 O at 1.90–2.04 Å
Co ×1 at 0.2855 0.3144 0.3459; neighbours 6 O at 1.96–2.37 Å
Co ×1 at 0.6988 0.3527 0.3223; neighbours 6 O at 2.02–2.38 Å
Co ×1 at 0.1684 0.9741 0.9984; neighbours 4 O at 1.95–2.07 Å
Co ×1 at 0.6764 0.9573 0.9806; neighbours 5 O at 1.97–2.26 Å
Co ×1 at 0.7921 0.6577 0.6893; neighbours 6 O at 1.95–2.32 Å
Co ×1 at 0.1994 0.6692 0.6538; neighbours 6 O at 1.99–2.27 Å
P ×1 at 0.9913 0.6476 0.3241; neighbours 4 O at 1.53 Å
P ×1 at 0.9965 0.0380 0.6481; neighbours 4 O at 1.52–1.57 Å
P ×1 at 0.0222 0.3191 0.0360; neighbours 4 O at 1.52–1.56 Å
P ×1 at 0.4735 0.6884 0.9616; neighbours 4 O at 1.51–1.56 Å
P ×1 at 0.5206 0.9571 0.3528; neighbours 4 O at 1.52–1.56 Å
P ×1 at 0.5145 0.3566 0.6771; neighbours 4 O at 1.52–1.55 Å
O ×1 at 0.4124 0.8116 0.0524; neighbours 1 P at 1.56 Å, 1 Li at 1.92 Å, 2 Co at 2.07–2.26 Å
O ×1 at 0.1613 0.5591 0.2741; neighbours 1 P at 1.53 Å, 1 Co at 1.96 Å, 1 Li at 2.00 Å
O ×1 at 0.8218 0.6092 0.2490; neighbours 1 P at 1.54 Å, 1 Li at 1.97 Å, 1 Co at 2.16 Å
O ×1 at 0.4991 0.4262 0.4668; neighbours 1 P at 1.55 Å, 1 Li at 1.90 Å, 2 Co at 2.08–2.37 Å
O ×1 at 0.4920 0.4817 0.1073; neighbours 1 P at 1.53 Å, 1 Li at 2.00 Å, 2 Co at 2.18–2.33 Å
O ×1 at 0.5235 0.1427 0.7731; neighbours 1 P at 1.54 Å, 1 Li at 1.91 Å, 1 Co at 1.97 Å
O ×1 at 0.8503 0.1950 0.5540; neighbours 1 P at 1.52 Å, 1 Co at 2.04 Å, 1 Li at 2.04 Å
O ×1 at 0.1814 0.1260 0.6107; neighbours 1 P at 1.53 Å, 1 Li at 1.90 Å, 1 Co at 2.11 Å
O ×1 at 0.9581 0.9399 0.8633; neighbours 1 P at 1.57 Å, 1 Li at 1.95 Å, 2 Co at 2.07–2.25 Å
O ×1 at 0.1993 0.2756 0.1420; neighbours 1 P at 1.52 Å, 1 Li at 1.92 Å, 1 Co at 2.01 Å
O ×1 at 0.8606 0.2605 0.1743; neighbours 1 P at 1.53 Å, 1 Li at 1.97 Å, 1 Co at 2.02 Å
O ×1 at 0.4927 0.1147 0.4052; neighbours 1 P at 1.56 Å, 1 Li at 1.91 Å, 2 Co at 2.03–2.38 Å
O ×1 at 0.9977 0.8887 0.5885; neighbours 1 P at 1.54 Å, 1 Li at 1.96 Å, 2 Co at 2.10–2.32 Å
O ×1 at 0.3442 0.7431 0.8051; neighbours 1 P at 1.51 Å, 1 Co at 2.02 Å, 1 Li at 2.08 Å
O ×1 at 0.6661 0.7536 0.8763; neighbours 1 P at 1.55 Å, 1 Li at 1.97 Å, 2 Co at 2.19–2.25 Å
O ×1 at 0.5577 0.0522 0.1419; neighbours 1 P at 1.54 Å, 1 Co at 1.99 Å, 1 Li at 2.00 Å
O ×1 at 0.6932 0.8408 0.4488; neighbours 1 P at 1.52 Å, 1 Li at 1.93 Å, 1 Co at 1.95 Å
O ×1 at 0.3569 0.8353 0.4101; neighbours 1 P at 1.53 Å, 1 Li at 1.91 Å, 1 Co at 2.14 Å
O ×1 at 0.0124 0.8588 0.2234; neighbours 1 P at 1.53 Å, 1 Li at 1.88 Å, 1 Co at 1.97 Å
O ×1 at 0.9949 0.5303 0.8914; neighbours 1 P at 1.56 Å, 1 Li at 1.86 Å, 2 Co at 2.10–2.27 Å
O ×1 at 0.9915 0.5781 0.5339; neighbours 1 P at 1.54 Å, 1 Li at 1.90 Å, 2 Co at 2.16–2.23 Å
O ×1 at 0.3467 0.4268 0.7478; neighbours 1 P at 1.52 Å, 1 Co at 1.99 Å, 1 Li at 2.06 Å
O ×1 at 0.6837 0.4188 0.7278; neighbours 1 P at 1.53 Å, 1 Li at 1.90 Å, 1 Co at 2.06 Å
O ×1 at 0.0352 0.2144 0.9257; neighbours 1 P at 1.53 Å, 1 Li at 1.91 Å, 1 Co at 1.95 Å
Volume 72.3 Å³ per formula unit, formation energy -1527 kJ/mol